Crystal structures (calculated, machine-learned potential, ±0.03 eV per atom)

NaSmFe4O12
Space group P4/mmm (No. 123), 18 atoms in the conventional cell
Cell: a = 5.219 Å, c = 7.419 Å
Na ×1 at 0.0000 0.0000 0.0000
Sm ×1 at 0.5000 0.5000 0.5000
Fe ×4 at 0.5000 0.0000 0.7561
O ×8 at 0.7424 0.7424 0.2620
O ×2 at 0.5000 0.0000 0.5000
O ×2 at 0.5000 0.0000 0.0000
Volume 202.1 Å³ per formula unit, formation energy -23.69 eV per formula unit
Same arrangement of atoms: NdEuFe4O12, NaNdFe4O12, BaCaFe4O12, BaSmFe4O12

Na2TlNiF6
Space group Fm-3m (No. 225), 40 atoms in the conventional cell
Cell: a = 8.487 Å
Na ×8 at 0.7500 0.2500 0.2500
Tl ×4 at 0.0000 0.0000 0.0000
Ni ×4 at 0.0000 0.5000 0.0000
F ×24 at 0.0000 0.0000 0.7316
Volume 152.9 Å³ per formula unit, formation energy -21.83 eV per formula unit
Same arrangement of atoms: RbK2CeBr6, Na2LiBiBr6

Li9Co5Mn2O16
Space group P-1 (No. 2), 32 atoms in the conventional cell
Cell: a = 5.605 Å, b = 6.336 Å, c = 7.496 Å, α = 86.28 °, β = 79.14 °, γ = 76.99 °
Li ×2 at 0.9320 0.8769 0.3602
Li ×2 at 0.6949 0.3612 0.8788
Li ×2 at 0.4446 0.8757 0.3696
Li ×2 at 0.8131 0.6364 0.1263
Li ×1 at 0.0000 0.0000 0.0000
Mn ×2 at 0.8770 0.7532 0.7544
Co ×2 at 0.6261 0.2491 0.2488
Co ×1 at 0.5000 0.0000 0.0000
Co ×2 at 0.2506 0.5005 0.5003
O ×2 at 0.1554 0.7959 0.5773
O ×2 at 0.9047 0.3128 0.0820
O ×2 at 0.6599 0.7918 0.5751
O ×2 at 0.0344 0.5464 0.3251
O ×2 at 0.7750 0.0421 0.8139
O ×2 at 0.5303 0.5448 0.3282
O ×2 at 0.4063 0.2965 0.0749
O ×2 at 0.2952 0.0445 0.8178
Volume 254.7 Å³ per formula unit, formation energy -61.13 eV per formula unit